## Relaxed crystal structures (calculated, ±0.03 eV per atom)

### LiFePO4
Space group Pca2_1 (No. 29), 56 atoms in the conventional cell
Cell: a = 9.983 Å, b = 5.007 Å, c = 13.482 Å
Li ×4 at 0.5304 0.5563 0.7540
Li ×4 at 0.7129 0.0596 0.0009
Fe ×4 at 0.5323 0.4306 0.5026
Fe ×4 at 0.7185 0.0544 0.7494
P ×4 at 0.5355 0.9392 0.3761
P ×4 at 0.7177 0.5642 0.1276
O ×4 at 0.4855 0.3654 0.8763
O ×4 at 0.4705 0.0544 0.4701
O ×4 at 0.5286 0.9412 0.7825
O ×4 at 0.5652 0.5235 0.1311
O ×4 at 0.6853 0.0110 0.3768
O ×4 at 0.7292 0.4231 0.5344
O ×4 at 0.7829 0.4496 0.2217
O ×4 at 0.7535 0.8630 0.1221
Volume 84.2 Å³ per formula unit, formation energy -16.40 eV per formula unit

### K2ZnP2O7
Space group P4_2/mnm (No. 136), 48 atoms in the conventional cell
Cell: a = 7.833 Å, c = 11.208 Å
K ×4 at 0.3148 0.3148 0.0000
K ×4 at 0.1489 0.8511 0.0000
Zn ×4 at 0.5000 0.0000 0.2500
P ×8 at 0.8633 0.8633 0.7158
O ×16 at 0.0787 0.3034 0.3425
O ×8 at 0.8644 0.8644 0.8487
O ×4 at 0.0000 0.0000 0.3354
Volume 171.9 Å³ per formula unit, formation energy -30.29 eV per formula unit
Same arrangement of atoms: Rb2MnV2O7

### SiI2
Space group P2_1/c (No. 14), 60 atoms in the conventional cell
Cell: a = 10.804 Å, b = 15.562 Å, c = 16.121 Å, β = 120.39 °
Si ×4 at 0.0495 0.8325 0.9579
Si ×4 at 0.0505 0.6801 0.9636
Si ×4 at 0.2708 0.6377 0.9813
Si ×4 at 0.4301 0.7457 0.0747
Si ×4 at 0.2939 0.8736 0.0231
I ×4 at 0.9054 0.8802 0.7918
I ×4 at 0.9499 0.8891 0.0528
I ×4 at 0.0481 0.6376 0.1082
I ×4 at 0.8521 0.6198 0.8176
I ×4 at 0.2440 0.6511 0.8228
I ×4 at 0.3505 0.4956 0.0498
I ×4 at 0.4954 0.7171 0.2409
I ×4 at 0.6364 0.7545 0.0522
I ×4 at 0.3211 0.9360 0.8945
I ×4 at 0.3810 0.9706 0.1600
Volume 116.9 Å³ per formula unit, formation energy -0.99 eV per formula unit

* * *

## Relaxed crystal structures (±0.05 eV/atom)

Cs2RbYF6
Space group Fm-3m (No. 225), 40 atoms in the conventional cell
Cell: a = 9.583 Å
Cs ×8 at 0.7500 0.2500 0.2500; neighbours 12 F at 3.40 Å
Rb ×4 at 0.5000 0.0000 0.0000; neighbours 6 F at 2.64 Å
Y ×4 at 0.5000 0.5000 0.0000; neighbours 6 F at 2.15 Å
F ×24 at 0.2248 0.0000 0.0000; neighbours 1 Y at 2.15 Å, 1 Rb at 2.64 Å, 4 Cs at 3.40 Å
Volume 220.0 Å³ per formula unit, formation energy −3.579 eV/atom

K2NaTeO12
Space group P1 (No. 1), 32 atoms in the conventional cell
Cell: a = 5.259 Å, b = 9.569 Å, c = 11.223 Å, α = 100.46 °, β = 103.34 °, γ = 95.40 °
K ×1 at 0.4628 0.7274 0.0263; neighbours 10 O at 2.78–3.07 Å
K ×1 at 0.5218 0.2504 0.0273; neighbours 11 O at 2.76–3.33 Å
K ×1 at 0.7782 0.3061 0.6993; neighbours 9 O at 2.59–3.41 Å
K ×1 at 0.1895 0.7113 0.3304; neighbours 11 O at 2.63–3.49 Å
Na ×1 at 0.5416 0.6302 0.6992; neighbours 7 O at 2.20–2.97 Å
Na ×1 at 0.4020 0.3629 0.3175; neighbours 6 O at 2.19–2.82 Å
Te ×1 at 0.0876 0.9889 0.1355; neighbours 6 O at 1.81–2.07 Å
Te ×1 at 0.9095 0.9937 0.8611; neighbours 5 O at 1.79–2.05 Å
O ×1 at 0.7602 0.0008 0.0011; neighbours 2 Te at 1.91–2.04 Å, 2 K at 2.80–3.01 Å
O ×1 at 0.2159 0.9634 0.9806; neighbours 2 Te at 1.93–1.99 Å, 2 K at 2.78–2.94 Å
O ×1 at 0.8921 0.0061 0.2764; neighbours 1 O at 1.41 Å, 1 Te at 2.07 Å, 1 K at 3.43 Å
O ×1 at 0.5731 0.0594 0.7698; neighbours 1 O at 1.52 Å, 1 Te at 2.05 Å, 2 K at 2.82–3.21 Å
O ×1 at 0.3167 0.8783 0.6131; neighbours 1 O at 1.25 Å, 1 Na at 2.97 Å, 1 K at 3.17 Å
O ×1 at 0.4433 0.9539 0.2330; neighbours 1 O at 1.49 Å, 1 Te at 2.03 Å, 2 K at 2.90–3.06 Å
O ×1 at 0.1814 0.1820 0.1691; neighbours 1 Te at 1.81 Å, 1 Na at 2.19 Å, 1 K at 2.76 Å
O ×1 at 0.8431 0.8220 0.7568; neighbours 1 Te at 1.79 Å, 1 Na at 2.20 Å
O ×1 at 0.0605 0.1607 0.8390; neighbours 1 Te at 1.80 Å, 2 K at 2.59–2.77 Å
O ×1 at 0.0117 0.7954 0.1197; neighbours 1 Te at 1.82 Å, 3 K at 2.63–2.89 Å
O ×1 at 0.4187 0.5484 0.4854; neighbours 1 O at 1.34 Å, 2 Na at 2.30–2.32 Å, 1 K at 2.70 Å
O ×1 at 0.5467 0.4479 0.5326; neighbours 1 O at 1.34 Å, 2 Na at 2.32 Å, 1 K at 2.65 Å
O ×1 at 0.3064 0.4455 0.8289; neighbours 2 O at 1.34–1.36 Å, 1 Na at 2.85 Å, 4 K at 2.89–3.41 Å
O ×1 at 0.6901 0.5584 0.2197; neighbours 2 O at 1.34–1.36 Å, 4 K at 2.77–3.49 Å, 1 Na at 2.82 Å
O ×1 at 0.0780 0.2358 0.5112; neighbours 1 O at 1.20 Å, 1 K at 2.93 Å
O ×1 at 0.7756 0.9606 0.5137; neighbours 1 O at 1.20 Å
O ×1 at 0.7474 0.8354 0.4649; neighbours 1 O at 1.20 Å, 2 K at 2.99–3.25 Å
O ×1 at 0.2516 0.1620 0.5238; neighbours 1 O at 1.20 Å, 1 K at 3.04 Å
O ×1 at 0.1813 0.5435 0.7762; neighbours 1 O at 1.34 Å, 1 Na at 2.40 Å, 2 K at 2.82–2.99 Å
O ×1 at 0.4230 0.5256 0.1774; neighbours 1 O at 1.36 Å, 1 Na at 2.42 Å, 3 K at 2.81–3.02 Å
O ×1 at 0.8063 0.4535 0.2642; neighbours 1 O at 1.34 Å, 1 Na at 2.46 Å, 2 K at 2.90–2.97 Å
O ×1 at 0.5734 0.4801 0.8617; neighbours 1 O at 1.36 Å, 1 Na at 2.50 Å, 3 K at 2.72–3.16 Å
O ×1 at 0.3469 0.9357 0.7259; neighbours 2 O at 1.25–1.52 Å
O ×1 at 0.6635 0.0747 0.2594; neighbours 2 O at 1.41–1.49 Å, 1 K at 3.33 Å
Volume 267.5 Å³ per formula unit, formation energy −0.715 eV/atom

CaCrN2
Space group Pbca (No. 61), 64 atoms in the conventional cell
Cell: a = 5.391 Å, b = 10.514 Å, c = 15.018 Å
Ca ×8 at 0.7347 0.0069 0.9345; neighbours 6 N at 2.38–3.21 Å
Ca ×8 at 0.8761 0.2805 0.8110; neighbours 6 N at 2.36–2.79 Å
Cr ×8 at 0.7233 0.0161 0.6888; neighbours 4 N at 1.81–1.86 Å
Cr ×8 at 0.8392 0.2712 0.5636; neighbours 4 N at 1.85–1.90 Å
N ×8 at 0.6008 0.4643 0.7876; neighbours 2 Cr at 1.84–1.86 Å, 3 Ca at 2.42–2.72 Å
N ×8 at 0.6776 0.2752 0.9575; neighbours 2 Cr at 1.85–1.88 Å, 3 Ca at 2.45–2.86 Å
N ×8 at 0.6906 0.4317 0.5860; neighbours 2 Cr at 1.84–1.90 Å, 4 Ca at 2.38–3.21 Å
N ×8 at 0.7685 0.1841 0.6688; neighbours 2 Cr at 1.81–1.87 Å, 2 Ca at 2.36–2.43 Å
Volume 53.2 Å³ per formula unit, formation energy −0.672 eV/atom